Polymorphs of Re3Ir (calculated, machine-learned potential, ±0.6 kcal/mol)

a) Pm-3m, 57.7 Å³ per formula unit, relative energy 0.0 kcal/mol
   Re: 8 Re at 2.73 Å, 4 Ir at 2.73 Å
   Ir: 12 Re at 2.73 Å

b) I4/mmm, 57.7 Å³ per formula unit, relative energy 1.3 kcal/mol
   Re: 4 Ir at 2.73 Å, 8 Re at 2.73 Å
   Re: 8 Re at 2.73 Å, 4 Ir at 2.73 Å
   Ir: 12 Re at 2.73 Å

* * *

Polymorphs of Re3Rh (±7 meV/atom)

a) P6_3/mmc, 57.1 Å³ per formula unit, energy above the lowest 0 meV/atom; a = 5.496 Å, c = 4.363 Å
   Re (0.162, 0.324, 0.250): 8 Re at 2.67–2.82 Å, 4 Rh at 2.72–2.75 Å
   Rh (0.333, 0.667, 0.750): 12 Re at 2.72–2.75 Å
b) P-6m2, 57.2 Å³ per formula unit, energy above the lowest 86 meV/atom; a = 2.746 Å, c = 8.768 Å
   Re (0.000, 0.000, 0.500): 12 Re at 2.72–2.75 Å
   Re (0.667, 0.333, 0.248): 3 Rh at 2.69 Å, 9 Re at 2.72–2.75 Å
   Rh (0.000, 0.000, 0.000): 6 Re at 2.69 Å, 6 Rh at 2.75 Å

* * *

Polymorphs of Re3Ru (±3 kJ/mol)

A) Imm2, 57.2 Å³ per formula unit, energy above the lowest 0.0 kJ/mol; a = 2.736 Å, b = 8.774 Å, c = 4.769 Å
   Re (0.500, 0.000, 0.830): 8 Re at 2.69–2.74 Å, 4 Ru at 2.72–2.77 Å
   Re (0.000, 0.252, 0.001): 9 Re at 2.69–2.75 Å, 3 Ru at 2.69–2.72 Å
   Ru (0.500, 0.500, 0.836): 10 Re at 2.69–2.77 Å, 2 Ru at 2.74 Å
B) P6_3/mmc, 57.2 Å³ per formula unit, energy above the lowest 1.2 kJ/mol; a = 5.497 Å, c = 4.375 Å
   Re (0.165, 0.330, 0.250): 8 Re at 2.69–2.78 Å, 4 Ru at 2.71–2.75 Å
   Ru (0.333, 0.667, 0.750): 12 Re at 2.71–2.75 Å